## Mg2LuL, L = Sc, Y and La, space group Fm-3m (No. 225) (calculated, ±0.05 eV per atom)

compound  a (Å)  volume per formula unit (Å³)  L–Mg distance (Å)  formation energy (eV per formula unit)
Mg2LuSc   7.294  97.0                          3.16               -0.19
Mg2LuY    7.502  105.5                         3.25               -0.38
Mg2LuLa   7.663  112.5                         3.32               -0.42


## Crystal structures (±5 kJ/mol per atom)

### MgLu3
Space group P4/mmm (No. 123), 4 atoms in the conventional cell
Cell: a = 3.495 Å, c = 9.061 Å
Lu ×2 at 0.5000 0.5000 0.7622; neighbours 4 Mg at 3.28 Å, 9 Lu at 3.43–4.31 Å
Lu ×1 at 0.0000 0.0000 0.5000; neighbours 12 Lu at 3.43–3.49 Å
Mg ×1 at 0.0000 0.0000 0.0000; neighbours 8 Lu at 3.28 Å, 4 Mg at 3.49 Å
Volume 110.7 Å³ per formula unit, formation energy -6 kJ/mol

### CaLuHg2
Space group Fm-3m (No. 225), 16 atoms in the conventional cell
Cell: a = 7.290 Å
Ca ×4 at 0.0000 0.0000 0.0000; neighbours 8 Hg at 3.16 Å, 6 Lu at 3.64 Å
Lu ×4 at 0.0000 0.5000 0.0000; neighbours 8 Hg at 3.16 Å, 6 Ca at 3.64 Å
Hg ×8 at 0.2500 0.2500 0.7500; neighbours 4 Ca at 3.16 Å, 4 Lu at 3.16 Å
Volume 96.9 Å³ per formula unit, formation energy -229 kJ/mol

### PNO3
Space group P2_12_12_1 (No. 19), 20 atoms in the conventional cell
Cell: a = 4.463 Å, b = 5.007 Å, c = 12.461 Å
P ×4 at 0.5663 0.6493 0.4353; neighbours 4 O at 1.44–1.60 Å
N ×4 at 0.8550 0.9929 0.3231; neighbours 1 O at 1.34 Å
O ×4 at 0.4286 0.3950 0.4147; neighbours 1 P at 1.44 Å
O ×4 at 0.6377 0.8094 0.3269; neighbours 1 N at 1.34 Å, 1 P at 1.60 Å
O ×4 at 0.8733 0.6446 0.4971; neighbours 2 P at 1.57 Å
Volume 69.6 Å³ per formula unit, formation energy -395 kJ/mol

### Pb9Br10O4
Space group P4/n (No. 85), 46 atoms in the conventional cell, origin choice 2
Cell: a = 12.162 Å, c = 8.266 Å
Pb ×2 at 0.2500 0.2500 0.7835; neighbours 5 Br at 2.75–3.06 Å
Pb ×8 at 0.4916 0.8230 0.8126; neighbours 1 O at 2.25 Å, 7 Br at 2.86–3.62 Å
Pb ×8 at 0.3023 0.6085 0.6461; neighbours 3 O at 2.28–2.36 Å, 4 Br at 3.27–3.55 Å
Br ×2 at 0.2500 0.2500 0.1159; neighbours 5 Pb at 2.75–3.32 Å
Br ×8 at 0.1276 0.4335 0.4180; neighbours 4 Pb at 2.86–3.55 Å
Br ×2 at 0.7500 0.2500 0.0000; neighbours 8 Pb at 3.44–3.45 Å
Br ×8 at 0.6220 0.9576 0.1268; neighbours 5 Pb at 3.05–3.62 Å
O ×8 at 0.3599 0.7934 0.6260; neighbours 4 Pb at 2.25–2.36 Å
Volume 611.3 Å³ per formula unit, formation energy -2329 kJ/mol

### NiHo2MnO6
Space group P2_1/c (No. 14), 20 atoms in the conventional cell
Cell: a = 5.185 Å, b = 5.536 Å, c = 9.033 Å, β = 124.53 °
Ho ×4 at 0.7290 0.0736 0.2492; neighbours 9 O at 2.22–3.11 Å
Mn ×2 at 0.0000 0.5000 0.5000; neighbours 6 O at 1.89–1.92 Å
Ni ×2 at 0.5000 0.5000 0.0000; neighbours 6 O at 2.01–2.06 Å
O ×4 at 0.8663 0.4634 0.2579; neighbours 1 Mn at 1.89 Å, 1 Ni at 2.01 Å, 3 Ho at 2.22–3.11 Å
O ×4 at 0.7630 0.7931 0.4430; neighbours 1 Mn at 1.92 Å, 1 Ni at 2.06 Å, 3 Ho at 2.27–2.63 Å
O ×4 at 0.6481 0.3144 0.4479; neighbours 1 Mn at 1.91 Å, 1 Ni at 2.06 Å, 3 Ho at 2.26–2.58 Å
Volume 106.8 Å³ per formula unit, formation energy -2766 kJ/mol

### Er2FeGe4
Space group Amm2 (No. 38), 14 atoms in the conventional cell
Cell: a = 4.070 Å, b = 4.141 Å, c = 15.392 Å
Er ×2 at 0.5000 0.5000 0.3978; neighbours 10 Ge at 2.93–3.07 Å, 1 Fe at 3.14 Å, 6 Er at 3.77–4.14 Å
Er ×2 at 0.0000 0.0000 0.1038; neighbours 10 Ge at 3.04–3.32 Å, 4 Fe at 3.22 Å, 6 Er at 3.77–4.14 Å
Fe ×2 at 0.5000 0.5000 0.1938; neighbours 5 Ge at 2.28–2.31 Å, 5 Er at 3.14–3.22 Å
Ge ×2 at 0.5000 0.5000 0.0450; neighbours 1 Fe at 2.29 Å, 2 Ge at 2.65 Å, 6 Er at 3.04–3.07 Å
Ge ×2 at 0.0000 0.0000 0.4349; neighbours 2 Ge at 2.65 Å, 6 Er at 2.96–3.32 Å
Ge ×2 at 0.5000 0.0000 0.2610; neighbours 2 Fe at 2.31 Å, 4 Er at 2.95–3.16 Å
Ge ×2 at 0.0000 0.5000 0.2609; neighbours 2 Fe at 2.28 Å, 4 Er at 2.93–3.18 Å
Volume 129.7 Å³ per formula unit, formation energy -423 kJ/mol


## Polymorphs of LuMnO3 (±0.8 kcal/mol)

A) Pnma, 54.3 Å³ per formula unit, energy above the lowest 2.3 kcal/mol; a = 5.772 Å, b = 7.262 Å, c = 5.180 Å
   Lu (0.913, 0.250, 0.019): 8 O at 2.19–2.54 Å
   Mn (0.000, 0.000, 0.500): 6 O at 1.90–2.20 Å
   O (0.330, 0.942, 0.697): 2 Mn at 1.90–2.20 Å, 3 Lu at 2.24–2.54 Å
   O (0.456, 0.750, 0.123): 2 Mn at 1.94 Å, 2 Lu at 2.19–2.25 Å

B) P6_3cm, 59.4 Å³ per formula unit, energy above the lowest 0.0 kcal/mol; a = 6.020 Å, c = 11.350 Å
   Lu (0.333, 0.667, 0.731): 7 O at 2.23–2.38 Å
   Lu (0.000, 0.000, 0.276): 7 O at 2.22–2.28 Å
   Mn (0.000, 0.333, 0.001): 5 O at 1.87–2.03 Å
   O (0.333, 0.667, 0.522): 3 Mn at 2.02 Å, 1 Lu at 2.38 Å
   O (0.000, 0.000, 0.475): 3 Mn at 2.03 Å, 1 Lu at 2.26 Å
   O (0.000, 0.638, 0.337): 1 Mn at 1.87 Å, 3 Lu at 2.27–2.28 Å
   O (0.000, 0.695, 0.665): 1 Mn at 1.88 Å, 3 Lu at 2.22 Å


## Crystal structures (±5 kJ/mol per atom)

### Lu2Mn3Sb3O14
Space group P-1 (No. 2), 22 atoms in the conventional cell
Cell: a = 7.047 Å, b = 7.114 Å, c = 7.180 Å, α = 90.56 °, β = 119.36 °, γ = 119.42 °
Lu ×1 at 0.0000 0.0000 0.0000
Lu ×1 at 0.0000 0.5000 0.0000
Mn ×1 at 0.5000 0.0000 0.0000
Mn ×1 at 0.5000 0.0000 0.5000
Mn ×1 at 0.0000 0.5000 0.5000
Sb ×1 at 0.0000 0.0000 0.5000
Sb ×1 at 0.5000 0.5000 0.5000
Sb ×1 at 0.5000 0.5000 0.0000
O ×2 at 0.7461 0.1212 0.8704
O ×2 at 0.1522 0.8249 0.5765
O ×2 at 0.3391 0.4076 0.1728
O ×2 at 0.7604 0.4322 0.5909
O ×2 at 0.7669 0.8307 0.1738
O ×2 at 0.7470 0.8290 0.5792
O ×2 at 0.7418 0.4158 0.1462
Volume 257.9 Å³ per formula unit, formation energy -4987 kJ/mol

### Lu2MnS4
Space group Fd-3m (No. 227), 56 atoms in the conventional cell, origin choice 2
Cell: a = 10.903 Å
Lu ×16 at 0.2500 0.7500 0.0000
Mn ×8 at 0.6250 0.1250 0.6250
S ×32 at 0.4947 0.2553 0.4947
Volume 162.0 Å³ per formula unit, formation energy -1357 kJ/mol
Same arrangement of atoms: LiV2O4, Ca2SnS4, Sc2MnSe4, MnV2O4

### Lu4MnS7
Space group Cm (No. 8), 24 atoms in the conventional cell
Cell: a = 12.310 Å, b = 3.706 Å, c = 11.244 Å, β = 104.84 °
Lu ×2 at 0.3053 0.0000 0.2002
Lu ×2 at 0.1930 0.5000 0.8015
Lu ×2 at 0.4993 0.5000 0.0044
Lu ×2 at 0.3865 0.5000 0.5694
Mn ×2 at 0.1151 0.0000 0.4214
S ×2 at 0.2585 0.0000 0.6430
S ×2 at 0.2369 0.5000 0.3524
S ×2 at 0.1596 0.5000 0.0497
S ×2 at 0.3395 0.0000 0.9487
S ×2 at 0.4629 0.5000 0.2215
S ×2 at 0.0372 0.0000 0.7854
S ×2 at 0.0063 0.5000 0.5023
Volume 247.9 Å³ per formula unit, formation energy -2464 kJ/mol

### LuSc3Mn4Si4
Space group Pm (No. 6), 12 atoms in the conventional cell
Cell: a = 6.642 Å, b = 3.872 Å, c = 7.645 Å, β = 90.29 °
Lu ×1 at 0.5264 0.0000 0.8225
Sc ×1 at 0.0264 0.0000 0.6761
Sc ×1 at 0.4739 0.5000 0.1802
Sc ×1 at 0.9762 0.5000 0.3220
Mn ×1 at 0.6407 0.0000 0.4391
Mn ×1 at 0.1371 0.0000 0.0596
Mn ×1 at 0.3588 0.5000 0.5564
Mn ×1 at 0.8601 0.5000 0.9435
Si ×1 at 0.7716 0.0000 0.1307
Si ×1 at 0.2708 0.0000 0.3731
Si ×1 at 0.2243 0.5000 0.8755
Si ×1 at 0.7338 0.5000 0.6211
Volume 196.6 Å³ per formula unit, formation energy -739 kJ/mol


## Lowest-energy products of mixtures of solids, 0 K

LuN + Ac: no products of lower energy found
LiBr + WBr6: no products of lower energy found


## Reaction energies between solids at 0 K

4 LuN + 3 ZrBr4 = 4 LuBr3 + Zr3N4   -137 ± 18 kcal/mol
Ag2Te + BeBr2 = 2 AgBr + BeTe   22 ± 4 kcal/mol


## Lowest-energy products of mixtures of solids, 0 K

LuN + Sr3N2: no products of lower energy found

PaBr5 + FeBr2: no products of lower energy found

2 PI3 + GeI2 -> GeI4 + 2 PI2
Formation energies (eV): PI3 -0.24; GeI2 -0.93; GeI4 -1.66; PI2 -0.24.
ΔE = 1×(-1.66) + 2×(-0.24) − 2×(-0.24) − 1×(-0.93) = -0.73 ± 0.08 eV

Lu2O3 + Dy: no products of lower energy found

6 HCl + 2 Pr -> 3 H2 + 2 PrCl3
Formation energies (eV): HCl -1.240; Pr 0.000; H2 0.000; PrCl3 -10.793.
ΔE = 3×(0.000) + 2×(-10.793) − 6×(-1.240) − 2×(0.000) ≈ -14.15 ± 0.7 eV

MoSe2 + Os: no products of lower energy found


LuN + ErN: no products of lower energy found

2 MoO3 + 3 Th ⟶ 2 Mo + 3 ThO2
Formation energies (kcal/mol): MoO3 -180; Th 0; Mo 0; ThO2 -295.
ΔE = 2×(0) + 3×(-295) − 2×(-180) − 3×(0) = -525 ± 5 kcal/mol